Crystal structures (computed, machine-learned potential, ±3 kJ/mol per atom)

### Na10Mg4Ti4Si5S7O48
Space group P1 (No. 1), 234 atoms in the conventional cell
Cell: a = 8.771 Å, b = 15.074 Å, c = 21.853 Å, α = 90.76 °, β = 90.77 °, γ = 90.16 °
Na: neighbours 5 to 8 O at 2.20–3.03 Å
Mg: neighbours 6 O at 1.91–2.37 Å
Ti: neighbours 6 O at 1.73–2.39 Å
Si: neighbours 4 O at 1.56–1.75 Å
S: neighbours 4 O at 1.43–1.51 Å
O: neighbours 0 to 1 Si at 1.56–1.75 Å, 0 to 1 Mg at 1.91–2.37 Å, 0 to 3 Na at 2.20–3.03 Å, 0 to 1 S at 1.43–1.51 Å, 0 to 1 Ti at 1.73–2.39 Å
Volume 962.9 Å³ per formula unit, formation energy -18420 kJ/mol

### Na6Mg2Ti6Si5S7O48
Space group P1 (No. 1), 222 atoms in the conventional cell
Cell: a = 8.608 Å, b = 14.874 Å, c = 21.879 Å, α = 89.99 °, β = 89.84 °, γ = 89.83 °
Na: neighbours 6 to 8 O at 2.22–3.04 Å
Mg: neighbours 6 O at 1.90–2.29 Å
Ti: neighbours 6 O at 1.75–2.41 Å
Si: neighbours 4 O at 1.55–1.72 Å
S: neighbours 4 O at 1.43–1.51 Å
O: neighbours 0 to 1 S at 1.43–1.51 Å, 0 to 1 Ti at 1.75–2.41 Å, 0 to 1 Si at 1.55–1.72 Å, 0 to 3 Na at 2.22–3.04 Å, 0 to 1 Mg at 1.90–2.29 Å
Volume 933.7 Å³ per formula unit, formation energy -17603 kJ/mol

### Na14Mg2Ti6Si9S3O48
Space group P1 (No. 1), 246 atoms in the conventional cell
Cell: a = 8.882 Å, b = 15.330 Å, c = 21.481 Å, α = 90.07 °, β = 90.13 °, γ = 90.01 °
Na: neighbours 6 to 9 O at 2.23–3.04 Å
Mg: neighbours 6 O at 1.93–2.48 Å
Ti: neighbours 6 O at 1.77–2.46 Å
Si: neighbours 4 O at 1.58–1.70 Å
S: neighbours 4 O at 1.45–1.51 Å
O: neighbours 0 to 1 Si at 1.58–1.70 Å, 0 to 1 Ti at 1.77–2.46 Å, 0 to 3 Na at 2.23–3.04 Å, 0 to 1 S at 1.45–1.51 Å, 0 to 1 Mg at 1.93–2.48 Å
Volume 975.0 Å³ per formula unit, formation energy -21536 kJ/mol

### Na2MgTi3Si2S4O24
Space group P1 (No. 1), 108 atoms in the conventional cell
Cell: a = 8.528 Å, b = 8.539 Å, c = 21.859 Å, α = 89.66 °, β = 89.54 °, γ = 60.07 °
Na: neighbours 6 to 7 O at 2.19–2.98 Å
Mg: neighbours 6 O at 1.91–2.24 Å
Ti: neighbours 6 O at 1.71–2.26 Å
Si: neighbours 4 O at 1.55–1.71 Å
S: neighbours 4 O at 1.44–1.51 Å
O: neighbours 0 to 1 S at 1.44–1.51 Å, 0 to 1 Ti at 1.71–2.26 Å, 0 to 1 Si at 1.55–1.71 Å, 0 to 1 Mg at 1.91–2.24 Å, 0 to 1 Na at 2.19–2.98 Å
Volume 459.8 Å³ per formula unit, formation energy -8366 kJ/mol